# Crystal structures of PdCuAl2 (computed, ±7 meV/atom)

a) Fm-3m, 54.2 Å³ per formula unit, energy above the lowest 0 meV/atom
   Al: 4 Pd at 2.60 Å, 4 Cu at 2.60 Å, 6 Al at 3.00 Å
   Cu: 8 Al at 2.60 Å, 6 Pd at 3.00 Å
   Pd: 8 Al at 2.60 Å, 6 Cu at 3.00 Å

b) Cm, 57.6 Å³ per formula unit, energy above the lowest 151 meV/atom
   Al: 3 Cu at 2.47 Å, 3 Pd at 2.58 Å, 5 Al at 2.72–2.92 Å
   Al: 3 Cu at 2.49–2.63 Å, 3 Pd at 2.60–2.64 Å, 5 Al at 2.72–2.92 Å
   Cu: 6 Al at 2.47–2.63 Å, 3 Pd at 2.76–2.81 Å, 2 Cu at 2.87 Å
   Pd: 6 Al at 2.58–2.64 Å, 3 Cu at 2.76–2.81 Å, 2 Pd at 2.87 Å

---

# Crystal structures of PdH

1) P6_3mc, 18.1 Å³ per formula unit, relative energy 10 meV/atom; a = 2.910 Å, c = 4.934 Å
   H (0.667, 0.333, 0.506): 4 Pd at 1.79–1.81 Å
   Pd (0.667, 0.333, 0.869): 4 H at 1.79–1.81 Å
2) Fm-3m, 16.8 Å³ per formula unit, relative energy 0 meV/atom; a = 4.065 Å
   H (0.000, 0.000, 0.500): 6 Pd at 2.03 Å
   Pd (0.500, 0.000, 0.500): 6 H at 2.03 Å

---

# Crystal structures of PdH16C4N8S4Cl2

1) Pna2_1, 393.0 Å³ per formula unit, relative energy 0 meV/atom; a = 12.722 Å, b = 8.192 Å, c = 15.086 Å
   H: 1 N at 1.01 Å
   Pd: 4 S at 2.31–2.34 Å
   C: 2 N at 1.32 Å, 1 S at 1.72 Å
   S: 1 C at 1.72 Å, 1 Pd at 2.31–2.34 Å
   N: 2 H at 1.01 Å, 1 C at 1.32 Å
2) C2/c, 405.0 Å³ per formula unit, relative energy 1 meV/atom; a = 16.526 Å, b = 11.117 Å, c = 8.821 Å, β = 91.4 °
   H: 1 N at 1.01 Å
   Pd: 4 S at 2.33–2.36 Å
   C: 2 N at 1.32 Å, 1 S at 1.73 Å
   S: 1 C at 1.73 Å, 1 Pd at 2.33–2.36 Å
   N: 2 H at 1.01 Å, 1 C at 1.32 Å

---

# Crystal structures of PdH8N2Cl6

A) Fm-3m, 227.6 Å³ per formula unit, energy above the lowest 3 meV/atom; a = 9.692 Å
   H: 1 N at 1.02 Å
   Pd: 6 Cl at 2.31 Å
   N: 4 H at 1.02 Å
   Cl: 1 Pd at 2.31 Å
B) P2_1/c, 229.6 Å³ per formula unit, energy above the lowest 0 meV/atom; a = 6.828 Å, b = 6.833 Å, c = 11.971 Å, β = 124.7 °
   H: 1 N at 1.02 Å
   Pd: 6 Cl at 2.31 Å
   N: 4 H at 1.02 Å
   Cl: 1 Pd at 2.31 Å

---

# Crystal structures of PdI2 (±0.5 kcal/mol)

A) Pnnm, 99.0 Å³ per formula unit, energy above the lowest 1.0 kcal/mol; a = 6.499 Å, b = 8.012 Å, c = 3.804 Å
   Pd (0.000, 0.000, 0.500): 6 I at 2.60–3.45 Å
   I (0.284, 0.364, 0.500): 3 Pd at 2.60–3.45 Å

B) P2_1/c, 95.0 Å³ per formula unit, energy above the lowest 0.0 kcal/mol; a = 6.630 Å, b = 8.594 Å, c = 6.868 Å, β = 103.7 °
   Pd (0.261, 0.627, 0.002): 6 I at 2.60–3.46 Å
   I (0.485, 0.083, 0.729): 3 Pd at 2.60–3.32 Å
   I (0.963, 0.333, 0.736): 3 Pd at 2.62–3.46 Å

---

# Crystal structures of PdN (±7 meV/atom)

a) Pm-3m, 20.7 Å³ per formula unit, relative energy 639 meV/atom; a = 2.745 Å
   Pd (0.000, 0.000, 0.000): 8 N at 2.38 Å
   N (0.500, 0.500, 0.500): 8 Pd at 2.38 Å
b) P4_2/mmc, 23.2 Å³ per formula unit, relative energy 0 meV/atom; a = 2.851 Å, c = 5.714 Å
   Pd (0.500, 0.000, 0.500): 4 N at 2.02 Å
   N (0.000, 0.000, 0.750): 4 Pd at 2.02 Å
c) Fm-3m, 20.8 Å³ per formula unit, relative energy 216 meV/atom; a = 4.368 Å
   Pd (0.500, 0.000, 0.000): 6 N at 2.18 Å
   N (0.500, 0.000, 0.500): 6 Pd at 2.18 Å
d) Cmc2_1, 23.1 Å³ per formula unit, relative energy 270 meV/atom; a = 2.925 Å, b = 7.057 Å, c = 4.481 Å
   Pd (0.500, 0.395, 0.781): 5 N at 2.02–2.57 Å
   N (0.500, 0.322, 0.219): 5 Pd at 2.02–2.57 Å
e) F-43m, 25.7 Å³ per formula unit, relative energy 328 meV/atom; a = 4.687 Å
   Pd (0.250, 0.750, 0.750): 4 N at 2.03 Å
   N (0.000, 0.000, 0.000): 4 Pd at 2.03 Å
f) P6_3mc, 24.5 Å³ per formula unit, relative energy 295 meV/atom; a = 2.955 Å, c = 6.490 Å
   Pd (0.667, 0.333, 0.982): 4 N at 2.01–2.18 Å
   N (0.667, 0.333, 0.646): 4 Pd at 2.01–2.18 Å
g) P6_3/mmc, 21.0 Å³ per formula unit, relative energy 155 meV/atom; a = 3.001 Å, c = 5.377 Å
   Pd (0.000, 0.000, 0.000): 6 N at 2.19 Å
   N (0.667, 0.333, 0.750): 6 Pd at 2.19 Å